Relaxed crystal structures (calculated, from a machine-learned potential, ±0.03 eV/atom)

### SiO2
Space group Pm-3n (No. 223), 72 atoms in the conventional cell
Cell: a = 10.651 Å
Si ×24 at 0.7500 0.6368 0.8632; neighbours 4 O at 1.62 Å
O ×24 at 0.8500 0.6500 0.2500; neighbours 2 Si at 1.62 Å
O ×24 at 0.0000 0.8154 0.6476; neighbours 2 Si at 1.62 Å
Volume 50.4 Å³ per formula unit, formation energy -3.099 eV/atom

---

### SiO2
Space group Cc (No. 9), 24 atoms in the conventional cell
Cell: a = 6.839 Å, b = 8.207 Å, c = 5.411 Å, β = 100.37 °
Si ×4 at 0.9962 0.0497 0.4973; neighbours 4 O at 1.60–1.62 Å
Si ×4 at 0.0507 0.5767 0.9167; neighbours 4 O at 1.61–1.62 Å
O ×4 at 0.9726 0.4624 0.1229; neighbours 2 Si at 1.62 Å
O ×4 at 0.6113 0.5145 0.7802; neighbours 2 Si at 1.62 Å
O ×4 at 0.9744 0.7566 0.9667; neighbours 2 Si at 1.60 Å
O ×4 at 0.2900 0.5525 0.9657; neighbours 2 Si at 1.62 Å
Volume 37.3 Å³ per formula unit, formation energy -3.105 eV/atom

---

### SiO2
Space group Pmc2_1 (No. 26), 18 atoms in the conventional cell
Cell: a = 7.538 Å, b = 7.791 Å, c = 5.037 Å
Si ×4 at 0.2043 0.8892 0.7457; neighbours 4 O at 1.60–1.61 Å
Si ×2 at 0.5000 0.6134 0.7569; neighbours 4 O at 1.60 Å
O ×4 at 0.2463 0.0433 0.9498; neighbours 2 Si at 1.61 Å
O ×2 at 0.0000 0.8333 0.7736; neighbours 2 Si at 1.61 Å
O ×4 at 0.3246 0.7258 0.8104; neighbours 2 Si at 1.60 Å
O ×2 at 0.5000 0.5477 0.4547; neighbours 2 Si at 1.60 Å
Volume 49.3 Å³ per formula unit, formation energy -3.162 eV/atom

---

### SiO2
Space group Pmna (No. 53), 168 atoms in the conventional cell
Cell: a = 8.324 Å, b = 12.531 Å, c = 28.717 Å
Si ×8 at 0.1886 0.7305 0.2985; neighbours 4 O at 1.60 Å
Si ×8 at 0.3125 0.0344 0.6993; neighbours 4 O at 1.60 Å
Si ×8 at 0.8128 0.9616 0.6054; neighbours 4 O at 1.60 Å
Si ×8 at 0.6830 0.7892 0.5399; neighbours 4 O at 1.60 Å
Si ×8 at 0.8106 0.4430 0.4525; neighbours 4 O at 1.60 Å
Si ×8 at 0.1878 0.3765 0.8879; neighbours 4 O at 1.60 Å
Si ×8 at 0.6856 0.1800 0.9421; neighbours 4 O at 1.60 Å
O ×4 at 0.0000 0.0088 0.8056; neighbours 2 Si at 1.60 Å
O ×4 at 0.0000 0.7573 0.2954; neighbours 2 Si at 1.61 Å
O ×8 at 0.2836 0.3327 0.4463; neighbours 2 Si at 1.60 Å
O ×4 at 0.7458 0.5000 0.0000; neighbours 2 Si at 1.61 Å
O ×8 at 0.2694 0.5185 0.0908; neighbours 2 Si at 1.60 Å
O ×4 at 0.0000 0.0559 0.4052; neighbours 2 Si at 1.60 Å
O ×8 at 0.2773 0.6474 0.1605; neighbours 2 Si at 1.60 Å
O ×8 at 0.2861 0.8630 0.5846; neighbours 2 Si at 1.60 Å
O ×8 at 0.7083 0.7223 0.4233; neighbours 2 Si at 1.60 Å
O ×4 at 0.0000 0.6036 0.1209; neighbours 2 Si at 1.60 Å
O ×8 at 0.7152 0.8396 0.3086; neighbours 2 Si at 1.61 Å
O ×4 at 0.5000 0.8002 0.0715; neighbours 2 Si at 1.61 Å
O ×8 at 0.7472 0.0707 0.9189; neighbours 2 Si at 1.61 Å
O ×8 at 0.2156 0.0319 0.3394; neighbours 2 Si at 1.60 Å
O ×8 at 0.2984 0.8266 0.0021; neighbours 2 Si at 1.61 Å
O ×4 at 0.5000 0.8016 0.5231; neighbours 2 Si at 1.60 Å
O ×4 at 0.2500 0.3194 0.7500; neighbours 2 Si at 1.61 Å
O ×4 at 0.0000 0.4195 0.4546; neighbours 2 Si at 1.61 Å
O ×4 at 0.7500 0.0002 0.2500; neighbours 2 Si at 1.61 Å
Volume 53.5 Å³ per formula unit, formation energy -3.160 eV/atom


Relaxed crystal structure (±0.03 eV per atom)

### SiO2
Space group C2/m (No. 12), 168 atoms in the conventional cell
Cell: a = 16.376 Å, b = 8.996 Å, c = 19.621 Å, β = 96.41 °
Si ×8 at 0.0919 0.6764 0.5033; neighbours 4 O at 1.60–1.62 Å
Si ×8 at 0.3776 0.3313 0.2340; neighbours 4 O at 1.61 Å
Si ×8 at 0.1657 0.6342 0.3677; neighbours 2 O at 1.63 Å, 2 Si at 2.34–2.41 Å
Si ×8 at 0.0346 0.8729 0.1043; neighbours 3 O at 1.62–1.68 Å, 1 Si at 2.29 Å
Si ×8 at 0.0735 0.8368 0.2526; neighbours 4 O at 1.60–1.62 Å
Si ×8 at 0.3078 0.6665 0.3683; neighbours 3 O at 1.61–1.63 Å, 1 Si at 2.34 Å
Si ×8 at 0.0859 0.3701 0.8778; neighbours 4 O at 1.61–1.66 Å, 1 Si at 2.34 Å
O ×8 at 0.1427 0.2726 0.8329; neighbours 2 Si at 1.61 Å
O ×4 at 0.1347 0.5000 0.9256; neighbours 2 Si at 1.65 Å
O ×8 at 0.1496 0.7383 0.5682; neighbours 2 Si at 1.60 Å
O ×4 at 0.4666 0.0000 0.1687; neighbours 2 Si at 1.66 Å
O ×8 at 0.3307 0.7334 0.2956; neighbours 2 Si at 1.61–1.63 Å
O ×4 at 0.1528 0.0000 0.6246; neighbours 2 Si at 1.63 Å
O ×8 at 0.3663 0.2139 0.5652; neighbours 2 Si at 1.61–1.63 Å
O ×8 at 0.0902 0.8151 0.1734; neighbours 2 Si at 1.62 Å
O ×8 at 0.0917 0.9161 0.0410; neighbours 1 O at 1.51 Å, 1 Si at 1.68 Å
O ×4 at 0.1047 0.0000 0.2793; neighbours 2 Si at 1.62 Å
O ×4 at 0.0546 0.5000 0.6637; neighbours 2 O at 1.26 Å
O ×4 at 0.0872 0.5000 0.5126; neighbours 2 Si at 1.60 Å
O ×8 at 0.1187 0.7085 0.2986; neighbours 2 Si at 1.60–1.63 Å
O ×8 at 0.0303 0.7414 0.9176; neighbours 2 Si at 1.61 Å
O ×8 at 0.0216 0.6190 0.6402; neighbours 1 O at 1.26 Å
O ×4 at 0.1512 0.0000 0.7837; neighbours 2 Si at 1.62 Å
O ×8 at 0.0245 0.8291 0.7452; neighbours 2 Si at 1.61 Å
O ×4 at 0.0000 0.7442 0.5000; neighbours 2 Si at 1.62 Å
Volume 51.3 Å³ per formula unit, formation energy -7.44 eV per formula unit